# Crystal structure (calculated, from a machine-learned potential, ±1.2 kcal/mol per atom)

### MgPm2Sn
Space group Fm-3m (No. 225), 16 atoms in the conventional cell
Cell: a = 7.549 Å
Pm ×8 at 0.7500 0.2500 0.2500; neighbours 4 Sn at 3.27 Å, 4 Mg at 3.27 Å, 6 Pm at 3.77 Å
Mg ×4 at 0.5000 0.0000 0.5000; neighbours 8 Pm at 3.27 Å
Sn ×4 at 0.5000 0.5000 0.5000; neighbours 8 Pm at 3.27 Å
Volume 107.6 Å³ per formula unit, formation energy -47 kcal/mol